## Crystal structures (computed, machine-learned potential, ±3 kJ/mol per atom)

### Na3CaZnSc3Si8O24
Space group P2 (No. 3), 40 atoms in the conventional cell
Cell: a = 5.308 Å, b = 8.983 Å, c = 9.712 Å, β = 104.86 °
Na ×1 at 0.0000 0.8070 0.0000; neighbours 8 O at 2.41–2.84 Å
Na ×1 at 0.5000 0.2983 0.5000; neighbours 8 O at 2.38–2.88 Å
Na ×1 at 0.5000 0.1915 0.0000; neighbours 8 O at 2.40–2.83 Å
Ca ×1 at 0.0000 0.7017 0.5000; neighbours 8 O at 2.33–2.81 Å
Sc ×1 at 0.0000 0.3945 0.0000; neighbours 6 O at 2.00–2.19 Å
Sc ×1 at 0.5000 0.6035 0.0000; neighbours 6 O at 2.01–2.17 Å
Sc ×1 at 0.0000 0.0994 0.5000; neighbours 6 O at 2.03–2.17 Å
Zn ×1 at 0.5000 0.9042 0.5000; neighbours 6 O at 2.05–2.14 Å
Si ×2 at 0.7960 0.0872 0.7885; neighbours 4 O at 1.60–1.65 Å
Si ×2 at 0.3017 0.5907 0.2911; neighbours 4 O at 1.58–1.67 Å
Si ×2 at 0.7035 0.9117 0.2102; neighbours 4 O at 1.60–1.65 Å
Si ×2 at 0.2013 0.4106 0.7098; neighbours 4 O at 1.58–1.66 Å
O ×2 at 0.7982 0.2481 0.8589; neighbours 1 Si at 1.60 Å, 1 Sc at 2.00 Å, 1 Na at 2.40 Å
O ×2 at 0.2918 0.7488 0.3619; neighbours 1 Si at 1.58 Å, 1 Zn at 2.05 Å, 1 Ca at 2.33 Å
O ×2 at 0.7020 0.7499 0.1420; neighbours 1 Si at 1.60 Å, 1 Sc at 2.01 Å, 1 Na at 2.41 Å
O ×2 at 0.2028 0.2510 0.6409; neighbours 1 Si at 1.58 Å, 1 Sc at 2.03 Å, 1 Na at 2.38 Å
O ×2 at 0.0846 0.0096 0.8501; neighbours 2 Si at 1.65 Å, 2 Na at 2.44–2.83 Å
O ×2 at 0.5939 0.5157 0.3517; neighbours 2 Si at 1.65 Å, 1 Na at 2.55 Å, 1 Ca at 2.81 Å
O ×2 at 0.4164 0.9891 0.1513; neighbours 2 Si at 1.64 Å, 2 Na at 2.45–2.84 Å
O ×2 at 0.9135 0.4910 0.6488; neighbours 2 Si at 1.66 Å, 1 Ca at 2.49 Å, 1 Na at 2.88 Å
O ×2 at 0.7226 0.0829 0.6172; neighbours 1 Si at 1.61 Å, 1 Sc at 2.08 Å, 1 Zn at 2.14 Å, 1 Na at 2.40 Å
O ×2 at 0.2238 0.5788 0.1190; neighbours 1 Si at 1.62 Å, 2 Sc at 2.10–2.19 Å, 1 Na at 2.50 Å
O ×2 at 0.7850 0.9147 0.3827; neighbours 1 Si at 1.62 Å, 1 Zn at 2.12 Å, 1 Sc at 2.17 Å, 1 Ca at 2.36 Å
O ×2 at 0.2777 0.4201 0.8818; neighbours 1 Si at 1.62 Å, 2 Sc at 2.10–2.17 Å, 1 Na at 2.50 Å
Volume 447.6 Å³ per formula unit, formation energy −12507 kJ/mol

### NaCaTbSeO6
Space group F-43m (No. 216), 40 atoms in the conventional cell
Cell: a = 7.905 Å
Na ×4 at 0.7500 0.7500 0.2500; neighbours 12 O at 2.80 Å
Ca ×4 at 0.2500 0.7500 0.2500; neighbours 12 O at 2.80 Å
Tb ×4 at 0.5000 0.5000 0.5000; neighbours 6 O at 2.18 Å
Se ×4 at 0.0000 0.5000 0.5000; neighbours 6 O at 1.77 Å
O ×24 at 0.2241 0.0000 0.0000; neighbours 1 Se at 1.77 Å, 1 Tb at 2.18 Å, 2 Na at 2.80 Å, 2 Ca at 2.80 Å
Volume 123.5 Å³ per formula unit, formation energy −2164 kJ/mol

### NaCa8SmTi10Si10O50
Space group P1 (No. 1), 80 atoms in the conventional cell
Cell: a = 5.428 Å, b = 7.420 Å, c = 24.029 Å, α = 81.74 °, β = 87.40 °, γ = 72.51 °
Na: neighbours 7 O at 2.28–2.80 Å
Ca: neighbours 7 O at 2.26–2.66 Å
Sm: neighbours 8 O at 2.25–3.01 Å
Ti: neighbours 6 O at 1.74–2.08 Å
Si: neighbours 4 O at 1.63 Å
O: neighbours 0 to 1 Si at 1.63 Å, 1 to 2 Ti at 1.74–2.08 Å, 0 to 2 Ca at 2.26–2.66 Å, 0 to 1 Sm at 2.25–3.01 Å, 0 to 1 Na at 2.28–2.80 Å
Volume 913.6 Å³ per formula unit, formation energy −25992 kJ/mol

### Na15CaTa11Si18O72
Space group P1 (No. 1), 117 atoms in the conventional cell
Cell: a = 8.901 Å, b = 8.913 Å, c = 22.086 Å, α = 90.30 °, β = 90.18 °, γ = 119.92 °
Na: neighbours 6 to 8 O at 2.28–3.00 Å
Ca: neighbours 6 O at 2.23–2.35 Å
Ta: neighbours 6 O at 1.87–2.05 Å
Si: neighbours 4 O at 1.57–1.65 Å
O: neighbours 1 Si at 1.57–1.65 Å, 0 to 1 Ta at 1.87–2.05 Å, 0 to 3 Na at 2.28–3.00 Å, 0 to 1 Ca at 2.23–2.35 Å
Volume 1518.4 Å³ per formula unit, formation energy −33655 kJ/mol

### Na9CaTa5Si9O36
Space group P1 (No. 1), 360 atoms in the conventional cell
Cell: a = 8.980 Å, b = 22.107 Å, c = 23.672 Å, α = 90.01 °, β = 100.89 °, γ = 90.01 °
Na: neighbours 5 to 8 O at 2.26–3.05 Å
Ca: neighbours 6 O at 2.15–2.40 Å
Ta: neighbours 6 O at 1.86–2.10 Å
Si: neighbours 4 O at 1.57–1.68 Å
O: neighbours 1 Si at 1.57–1.68 Å, 0 to 1 Ta at 1.86–2.10 Å, 0 to 3 Na at 2.26–3.05 Å, 0 to 1 Ca at 2.15–2.40 Å
Volume 769.1 Å³ per formula unit, formation energy −17085 kJ/mol

### Na7CaTa3Si6O24
Space group P3 (No. 143), 123 atoms in the conventional cell
Cell: a = 9.043 Å, c = 21.942 Å
Na ×3 at 0.6305 0.0135 0.2402; neighbours 7 O at 2.33–2.89 Å
Na ×3 at 0.6211 0.6114 0.7455; neighbours 7 O at 2.32–3.03 Å
Na ×3 at 0.3295 0.3378 0.5949; neighbours 7 O at 2.30–2.99 Å
Na ×3 at 0.3234 0.9840 0.0959; neighbours 7 O at 2.36–3.00 Å
Na ×3 at 0.9657 0.2910 0.4135; neighbours 8 O at 2.26–3.02 Å
Na ×1 at 0.0000 0.0000 0.5002; neighbours 6 O at 2.34–2.48 Å
Na ×1 at 0.0000 0.0000 0.0020; neighbours 6 O at 2.50–2.54 Å
Na ×1 at 0.6667 0.3333 0.8320; neighbours 6 O at 2.44 Å
Na ×1 at 0.6667 0.3333 0.3218; neighbours 6 O at 2.34–2.60 Å
Na ×1 at 0.3333 0.6667 0.1630; neighbours 6 O at 2.44–2.61 Å
Na ×1 at 0.3333 0.6667 0.6650; neighbours 6 O at 2.42–2.61 Å
Ca ×1 at 0.0000 0.0000 0.3628; neighbours 6 O at 2.15–2.39 Å
Ca ×1 at 0.6667 0.3333 0.6850; neighbours 6 O at 2.28–2.32 Å
Ca ×1 at 0.6667 0.3333 0.1780; neighbours 6 O at 2.25 Å
Ta ×1 at 0.0000 0.0000 0.8602; neighbours 6 O at 1.94–1.99 Å
Ta ×1 at 0.0000 0.0000 0.6465; neighbours 6 O at 1.92–2.03 Å
Ta ×1 at 0.0000 0.0000 0.1515; neighbours 6 O at 1.91–2.07 Å
Ta ×1 at 0.6667 0.3333 0.9767; neighbours 6 O at 1.97–2.00 Å
Ta ×1 at 0.6667 0.3333 0.4777; neighbours 6 O at 1.97–2.00 Å
Ta ×1 at 0.3333 0.6667 0.0128; neighbours 6 O at 1.91–2.00 Å
Ta ×1 at 0.3333 0.6667 0.5158; neighbours 6 O at 1.89–2.02 Å
Ta ×1 at 0.3333 0.6667 0.3090; neighbours 6 O at 1.97–1.99 Å
Ta ×1 at 0.3333 0.6667 0.8119; neighbours 6 O at 1.92–2.05 Å
Si ×3 at 0.2917 0.9944 0.2565; neighbours 4 O at 1.57–1.70 Å
Si ×3 at 0.2795 0.2913 0.7531; neighbours 4 O at 1.58–1.67 Å
Si ×3 at 0.9740 0.3364 0.5820; neighbours 4 O at 1.59–1.67 Å
Si ×3 at 0.9720 0.6351 0.0813; neighbours 4 O at 1.58–1.65 Å
Si ×3 at 0.6268 0.6587 0.9131; neighbours 4 O at 1.61–1.66 Å
Si ×3 at 0.6125 0.9604 0.4175; neighbours 4 O at 1.58–1.64 Å
O ×3 at 0.2099 0.9930 0.3196; neighbours 1 Si at 1.57 Å, 1 Ca at 2.15 Å, 1 Na at 2.26 Å
O ×3 at 0.1571 0.1876 0.8089; neighbours 1 Si at 1.60 Å, 1 Ta at 1.94 Å
O ×3 at 0.8017 0.9662 0.6906; neighbours 1 Si at 1.67 Å, 1 Ta at 1.92 Å, 2 Na at 2.52–3.03 Å
O ×3 at 0.8045 0.8396 0.1969; neighbours 1 Si at 1.70 Å, 1 Ta at 1.91 Å, 2 Na at 2.62–2.89 Å
O ×3 at 0.9205 0.4023 0.6404; neighbours 1 Si at 1.59 Å, 1 Ca at 2.28 Å, 2 Na at 2.36–2.43 Å
O ×3 at 0.9263 0.5189 0.1401; neighbours 1 Si at 1.58 Å, 1 Ca at 2.25 Å, 2 Na at 2.33–2.36 Å
O ×3 at 0.4753 0.3134 0.0262; neighbours 1 Si at 1.65 Å, 1 Ta at 1.97 Å, 1 Na at 3.00 Å
O ×3 at 0.4747 0.1557 0.5251; neighbours 1 Si at 1.67 Å, 1 Ta at 1.97 Å, 2 Na at 2.75–2.99 Å
O ×3 at 0.5156 0.6654 0.9693; neighbours 1 Si at 1.61 Å, 1 Ta at 1.91 Å
O ×3 at 0.4677 0.8687 0.4706; neighbours 1 Si at 1.64 Å, 1 Ta at 1.89 Å, 1 Na at 2.72 Å
O ×3 at 0.1353 0.6406 0.3556; neighbours 1 Si at 1.64 Å, 1 Ta at 1.97 Å, 2 Na at 2.82–3.02 Å
O ×3 at 0.1357 0.4888 0.8525; neighbours 1 Si at 1.66 Å, 1 Ta at 1.92 Å, 1 Na at 2.63 Å
O ×3 at 0.0431 0.8240 0.4333; neighbours 1 Si at 1.58 Å, 3 Na at 2.34–2.66 Å, 1 Ca at 2.39 Å
O ×3 at 0.0107 0.1842 0.9130; neighbours 1 Si at 1.62 Å, 1 Ta at 1.99 Å, 1 Na at 2.54 Å
O ×3 at 0.9571 0.1485 0.5878; neighbours 1 Si at 1.63 Å, 1 Ta at 2.03 Å, 3 Na at 2.32–2.92 Å
O ×3 at 0.9623 0.8104 0.0904; neighbours 1 Si at 1.64 Å, 1 Ta at 2.07 Å, 3 Na at 2.37–2.83 Å
O ×3 at 0.7075 0.1624 0.7540; neighbours 1 Si at 1.58 Å, 1 Ca at 2.32 Å, 3 Na at 2.32–2.50 Å
O ×3 at 0.6948 0.5313 0.2475; neighbours 1 Si at 1.58 Å, 1 Ca at 2.27 Å, 3 Na at 2.34–2.45 Å
O ×3 at 0.6416 0.4895 0.9186; neighbours 1 Si at 1.61 Å, 1 Ta at 2.00 Å, 1 Na at 2.44 Å
O ×3 at 0.6474 0.1568 0.4183; neighbours 1 Si at 1.64 Å, 1 Ta at 2.00 Å, 3 Na at 2.50–2.60 Å
O ×3 at 0.3069 0.4794 0.0685; neighbours 1 Si at 1.64 Å, 1 Ta at 2.00 Å, 3 Na at 2.36–2.84 Å
O ×3 at 0.2943 0.8223 0.5715; neighbours 1 Si at 1.64 Å, 1 Ta at 2.02 Å, 3 Na at 2.30–2.93 Å
O ×3 at 0.3103 0.8216 0.2502; neighbours 1 Si at 1.66 Å, 1 Ta at 1.99 Å, 3 Na at 2.44–2.57 Å
O ×3 at 0.3058 0.4843 0.7502; neighbours 1 Si at 1.64 Å, 1 Ta at 2.05 Å, 3 Na at 2.42–2.52 Å
Volume 518.0 Å³ per formula unit, formation energy −11527 kJ/mol

### NaCa4Ti4TaSi5O25
Space group P1 (No. 1), 80 atoms in the conventional cell
Cell: a = 5.427 Å, b = 5.449 Å, c = 32.406 Å, α = 91.50 °, β = 91.41 °, γ = 105.77 °
Na: neighbours 7 to 8 O at 2.27–3.05 Å
Ca: neighbours 7 to 8 O at 2.24–3.14 Å
Ta: neighbours 6 O at 1.88–2.04 Å
Ti: neighbours 6 O at 1.75–2.02 Å
Si: neighbours 4 O at 1.62–1.64 Å
O: neighbours 0 to 1 Si at 1.62–1.64 Å, 0 to 2 Ti at 1.75–2.02 Å, 0 to 2 Ca at 2.24–3.14 Å, 0 to 1 Ta at 1.88–2.04 Å, 0 to 1 Na at 2.27–3.05 Å
Volume 460.7 Å³ per formula unit, formation energy −12783 kJ/mol

### Na6CaZrSi6O18
Space group R3c (No. 161), 192 atoms in the conventional cell
Cell: a = 10.270 Å, c = 26.094 Å
Na ×18 at 0.0645 0.5375 0.5092; neighbours 8 O at 2.18–3.01 Å
Na ×18 at 0.6431 0.8256 0.5842; neighbours 8 O at 2.22–3.04 Å
Ca ×6 at 0.0000 0.0000 0.6226; neighbours 6 O at 2.27–2.53 Å
Zr ×6 at 0.3333 0.6667 0.6613; neighbours 6 O at 2.04–2.14 Å
Si ×18 at 0.4814 0.5116 0.3819; neighbours 4 O at 1.59–1.65 Å
Si ×18 at 0.1827 0.8155 0.4497; neighbours 4 O at 1.56–1.65 Å
O ×18 at 0.0964 0.4166 0.4079; neighbours 2 Si at 1.65 Å, 3 Na at 2.42–3.01 Å
O ×18 at 0.5870 0.4353 0.3814; neighbours 1 Si at 1.62 Å, 1 Zr at 2.14 Å, 1 Ca at 2.53 Å, 2 Na at 2.78–3.04 Å
O ×18 at 0.0822 0.8566 0.6615; neighbours 1 Si at 1.59 Å, 1 Ca at 2.27 Å, 2 Na at 2.35–2.82 Å
O ×18 at 0.6812 0.6038 0.5901; neighbours 2 Si at 1.65 Å, 3 Na at 2.50–2.89 Å
O ×18 at 0.2295 0.7900 0.5041; neighbours 1 Si at 1.56 Å, 3 Na at 2.18–2.28 Å
O ×18 at 0.0957 0.9101 0.4486; neighbours 1 Si at 1.62 Å, 1 Zr at 2.04 Å, 3 Na at 2.48–2.86 Å
Volume 397.2 Å³ per formula unit, formation energy −9259 kJ/mol

---

## Crystal structures (±0.03 eV per atom)

### Na2CaZr2Si10O27
Space group P-1 (No. 2), 84 atoms in the conventional cell
Cell: a = 9.080 Å, b = 9.109 Å, c = 18.788 Å, α = 97.72 °, β = 98.88 °, γ = 112.31 °
Na ×2 at 0.0417 0.0408 0.1606
Na ×2 at 0.9542 0.9651 0.3429
Ca ×2 at 0.6215 0.3751 0.2483
Zr ×2 at 0.0265 0.4999 0.2457
Zr ×2 at 0.5002 0.9741 0.2548
Si ×2 at 0.8500 0.2406 0.8628
Si ×2 at 0.7644 0.1515 0.6392
Si ×2 at 0.2443 0.8585 0.8573
Si ×2 at 0.1402 0.7503 0.6402
Si ×2 at 0.7144 0.2845 0.0016
Si ×2 at 0.7141 0.2849 0.4981
Si ×2 at 0.8018 0.5922 0.1161
Si ×2 at 0.4047 0.1931 0.3816
Si ×2 at 0.5944 0.7879 0.1173
Si ×2 at 0.2176 0.4089 0.3858
O ×2 at 0.6468 0.6380 0.1071
O ×2 at 0.3641 0.3503 0.3939
O ×2 at 0.8052 0.5070 0.1858
O ×2 at 0.4858 0.1926 0.3110
O ×2 at 0.9653 0.7601 0.1285
O ×2 at 0.2337 0.0321 0.3687
O ×2 at 0.7880 0.4737 0.0414
O ×2 at 0.5247 0.1983 0.4553
O ×2 at 0.5197 0.7918 0.1890
O ×2 at 0.2121 0.4864 0.3144
O ×2 at 0.7560 0.9581 0.1291
O ×2 at 0.0448 0.2508 0.3751
O ×2 at 0.4709 0.7708 0.0427
O ×2 at 0.2448 0.5329 0.4607
O ×2 at 0.1766 0.7411 0.0540
O ×2 at 0.2512 0.8179 0.4439
O ×2 at 0.7127 0.1757 0.0617
O ×2 at 0.8277 0.2954 0.4402
O ×2 at 0.8587 0.3951 0.8285
O ×2 at 0.6071 0.1381 0.6712
O ×2 at 0.3854 0.8600 0.8139
O ×2 at 0.1415 0.6128 0.6862
O ×2 at 0.7262 0.0671 0.8125
O ×2 at 0.9371 0.2752 0.6909
O ×2 at 0.9404 0.2591 0.1855
O ×2 at 0.7415 0.0651 0.3187
O ×2 at 0.5242 0.6027 0.2925
Volume 694.1 Å³ per formula unit, formation energy −127.32 eV per formula unit

---

### NaCa2ZrSi2O9
Space group P2_1 (No. 4), 60 atoms in the conventional cell
Cell: a = 7.409 Å, b = 10.358 Å, c = 10.826 Å, β = 109.56 °
Na ×2 at 0.9396 0.6670 0.1278
Na ×2 at 0.8015 0.8343 0.3758
Ca ×2 at 0.1933 0.9367 0.6501
Ca ×2 at 0.0535 0.5477 0.8523
Ca ×2 at 0.6748 0.3235 0.6283
Ca ×2 at 0.5444 0.5587 0.8452
Zr ×2 at 0.6959 0.9551 0.6536
Zr ×2 at 0.5778 0.1946 0.8808
Si ×2 at 0.1182 0.6279 0.5587
Si ×2 at 0.0441 0.8722 0.9332
Si ×2 at 0.6970 0.6294 0.5708
Si ×2 at 0.6192 0.8734 0.9240
O ×2 at 0.8818 0.6128 0.5192
O ×2 at 0.8490 0.0111 0.5342
O ×2 at 0.7456 0.5905 0.7206
O ×2 at 0.5351 0.7489 0.9725
O ×2 at 0.2230 0.5980 0.7106
O ×2 at 0.7003 0.6156 0.2190
O ×2 at 0.5603 0.5153 0.4823
O ×2 at 0.8526 0.8535 0.9774
O ×2 at 0.1548 0.7695 0.5103
O ×2 at 0.5363 0.8790 0.7655
O ×2 at 0.5072 0.3458 0.7724
O ×2 at 0.7166 0.1200 0.7550
O ×2 at 0.5933 0.0101 0.9885
O ×2 at 0.9737 0.8891 0.7740
O ×2 at 0.8502 0.4965 0.9889
O ×2 at 0.1545 0.7362 0.9791
O ×2 at 0.6218 0.7759 0.5355
O ×2 at 0.9996 0.3477 0.7496
Volume 195.7 Å³ per formula unit, formation energy −47.31 eV per formula unit

---

### Na2Ca3Ta2O9
Space group R32 (No. 155), 48 atoms in the conventional cell
Cell: a = 5.654 Å, c = 24.247 Å
Na ×6 at 0.0000 0.0000 0.8031
Ca ×6 at 0.6667 0.3333 0.9618
Ca ×3 at 0.6667 0.3333 0.8333
Ta ×6 at 0.0000 0.0000 0.9360
O ×18 at 0.9032 0.6807 0.8943
O ×9 at 0.3333 0.4084 0.6667
Volume 223.8 Å³ per formula unit, formation energy −47.92 eV per formula unit